# Relaxed crystal structures (calculated, ±0.05 eV per atom)

Na3MnO4
Space group P2_1 (No. 4), 16 atoms in the conventional cell
Cell: a = 5.617 Å, b = 5.730 Å, c = 6.722 Å, β = 94.01 °
Na ×2 at 0.7169 0.0693 0.6853; neighbours 6 O at 2.27–2.94 Å
Na ×2 at 0.7883 0.5522 0.4985; neighbours 6 O at 2.30–2.87 Å
Na ×2 at 0.2134 0.9493 0.9779; neighbours 5 O at 2.30–2.45 Å
Mn ×2 at 0.7453 0.9866 0.2267; neighbours 4 O at 1.67–1.72 Å
O ×2 at 0.8933 0.2271 0.3238; neighbours 1 Mn at 1.71 Å, 5 Na at 2.30–2.94 Å
O ×2 at 0.6087 0.0596 0.0069; neighbours 1 Mn at 1.67 Å, 3 Na at 2.29–2.45 Å
O ×2 at 0.0449 0.2745 0.7978; neighbours 1 Mn at 1.71 Å, 5 Na at 2.27–2.87 Å
O ×2 at 0.4455 0.3821 0.6059; neighbours 1 Mn at 1.72 Å, 4 Na at 2.32–2.39 Å
Volume 107.9 Å³ per formula unit, formation energy -14.40 eV per formula unit

---

HfRh2Zn
Space group P4/mmm (No. 123), 4 atoms in the conventional cell
Cell: a = 4.203 Å, c = 3.372 Å
Hf ×1 at 0.0000 0.0000 0.0000; neighbours 8 Rh at 2.69 Å, 4 Zn at 2.97 Å, 6 Hf at 3.37–4.20 Å
Zn ×1 at 0.5000 0.5000 0.0000; neighbours 8 Rh at 2.69 Å, 4 Hf at 2.97 Å
Rh ×2 at 0.5000 0.0000 0.5000; neighbours 4 Zn at 2.69 Å, 4 Hf at 2.69 Å, 6 Rh at 2.97–3.37 Å
Volume 59.5 Å³ per formula unit, formation energy -3.45 eV per formula unit
Same arrangement of atoms: TaMn2Si

---

# Relaxed crystal structure (±3 kJ/mol per atom)

VO2
Space group P1 (No. 1), 48 atoms in the conventional cell
Cell: a = 5.710 Å, b = 5.720 Å, c = 19.028 Å, α = 91.04 °, β = 98.27 °, γ = 117.30 °
V ×1 at 0.8051 0.4121 0.1348; neighbours 6 O at 1.65–2.23 Å, 2 V at 2.74–2.79 Å
V ×1 at 0.5162 0.2430 0.2684; neighbours 6 O at 1.67–2.27 Å, 2 V at 2.72 Å
V ×1 at 0.2690 0.8647 0.1182; neighbours 6 O at 1.65–2.14 Å, 2 V at 2.79 Å
V ×1 at 0.6797 0.3479 0.5303; neighbours 4 O at 1.66–1.82 Å
V ×1 at 0.2292 0.1364 0.3769; neighbours 6 O at 1.95–2.02 Å, 1 V at 2.72 Å
V ×1 at 0.8289 0.9003 0.2168; neighbours 4 O at 1.73–1.95 Å
V ×1 at 0.1851 0.0784 0.7764; neighbours 4 O at 1.66–1.79 Å
V ×1 at 0.7359 0.6430 0.3758; neighbours 6 O at 1.96–2.02 Å, 1 V at 2.73 Å
V ×1 at 0.7381 0.8785 0.6234; neighbours 6 O at 1.99–2.04 Å
V ×1 at 0.2957 0.6689 0.4681; neighbours 4 O at 1.66–1.82 Å
V ×1 at 0.2416 0.3801 0.6234; neighbours 6 O at 1.98–2.02 Å
V ×1 at 0.7502 0.1223 0.8676; neighbours 6 O at 1.94–2.11 Å, 1 V at 2.86 Å
V ×1 at 0.2939 0.6265 0.8756; neighbours 6 O at 1.65–2.14 Å, 1 V at 2.86 Å
V ×1 at 0.8054 0.4146 0.7193; neighbours 4 O at 1.66–1.82 Å
V ×1 at 0.9847 0.4596 0.0069; neighbours 6 O at 1.66–2.21 Å, 2 V at 2.74–2.80 Å
V ×1 at 0.3165 0.1269 0.9728; neighbours 4 O at 1.74–1.93 Å
O ×1 at 0.3580 0.6914 0.0676; neighbours 2 V at 1.65–2.07 Å
O ×1 at 0.1084 0.5633 0.1823; neighbours 2 V at 1.65–2.06 Å
O ×1 at 0.9043 0.2232 0.0619; neighbours 2 V at 1.66–2.04 Å
O ×1 at 0.9017 0.6760 0.0668; neighbours 3 V at 1.92–1.95 Å
O ×1 at 0.6205 0.0836 0.1875; neighbours 4 V at 1.95–2.07 Å
O ×1 at 0.8291 0.4228 0.3134; neighbours 2 V at 1.68–2.01 Å
O ×1 at 0.6365 0.5614 0.1919; neighbours 3 V at 1.75–2.27 Å
O ×1 at 0.5983 0.3344 0.4357; neighbours 3 V at 1.79–2.02 Å
O ×1 at 0.3873 0.9785 0.3141; neighbours 2 V at 1.67–2.02 Å
O ×1 at 0.4066 0.1866 0.0653; neighbours 3 V at 1.74–2.23 Å
O ×1 at 0.3825 0.4231 0.3129; neighbours 3 V at 1.80–2.00 Å
O ×1 at 0.1386 0.0512 0.1907; neighbours 3 V at 1.73–2.21 Å
O ×1 at 0.3942 0.2170 0.5618; neighbours 2 V at 1.66–2.00 Å
O ×1 at 0.1034 0.8259 0.4345; neighbours 3 V at 1.77–2.00 Å
O ×1 at 0.1296 0.3514 0.4372; neighbours 2 V at 1.66–1.98 Å
O ×1 at 0.1064 0.0668 0.6815; neighbours 3 V at 1.79–2.02 Å
O ×1 at 0.8408 0.6637 0.5616; neighbours 2 V at 1.66–2.01 Å
O ×1 at 0.8843 0.9307 0.3147; neighbours 3 V at 1.84–1.96 Å
O ×1 at 0.8754 0.1884 0.5670; neighbours 3 V at 1.82–1.99 Å
O ×1 at 0.5818 0.8031 0.4367; neighbours 2 V at 1.66–1.99 Å
O ×1 at 0.6077 0.5709 0.6817; neighbours 3 V at 1.82–2.00 Å
O ×1 at 0.9032 0.9499 0.8095; neighbours 2 V at 1.66–2.00 Å
O ×1 at 0.6433 0.0986 0.6881; neighbours 2 V at 1.66–2.04 Å
O ×1 at 0.6079 0.7815 0.9168; neighbours 2 V at 1.65–2.04 Å
O ×1 at 0.3532 0.3936 0.8088; neighbours 2 V at 1.66–2.00 Å
O ×1 at 0.3745 0.6880 0.5649; neighbours 3 V at 1.82–2.00 Å
O ×1 at 0.3758 0.9208 0.8134; neighbours 3 V at 1.79–2.01 Å
O ×1 at 0.0882 0.5415 0.6868; neighbours 2 V at 1.66–2.02 Å
O ×1 at 0.1285 0.3154 0.9341; neighbours 4 V at 1.93–2.11 Å
O ×1 at 0.1518 0.7913 0.9408; neighbours 3 V at 1.75–2.21 Å
O ×1 at 0.8981 0.4312 0.8148; neighbours 3 V at 1.81–2.14 Å
O ×1 at 0.6410 0.2752 0.9404; neighbours 3 V at 1.85–1.98 Å
Volume 34.0 Å³ per formula unit, formation energy -686 kJ/mol